Crystal structures (computed, ±0.05 eV per atom)

### Li3Cu2Ni5O12
Space group P1 (No. 1), 66 atoms in the conventional cell
Cell: a = 4.944 Å, b = 4.959 Å, c = 27.767 Å, α = 91.03 °, β = 91.61 °, γ = 116.72 °
Li: neighbours 6 O at 1.96–2.40 Å
Cu: neighbours 6 O at 1.81–2.43 Å
Ni: neighbours 6 O at 1.84–2.16 Å
O: neighbours 2 to 3 Ni at 1.84–2.16 Å, 1 to 2 Li at 1.96–2.40 Å, 1 Cu at 1.81–2.43 Å
Volume 202.5 Å³ per formula unit, formation energy -25.65 eV per formula unit

### WNO
Space group Cm (No. 8), 6 atoms in the conventional cell
Cell: a = 5.425 Å, b = 2.906 Å, c = 5.002 Å, β = 110.80 °
W ×2 at 0.9804 0.0000 0.0201; neighbours 3 N at 1.84–2.06 Å, 3 O at 2.01–2.35 Å
N ×2 at 0.7529 0.0000 0.2181; neighbours 3 W at 1.84–2.06 Å
O ×2 at 0.2671 0.0000 0.7618; neighbours 3 W at 2.01–2.35 Å
Volume 36.9 Å³ per formula unit, formation energy -2.11 eV per formula unit

### Mn6O7F5
Space group Pm (No. 6), 18 atoms in the conventional cell
Cell: a = 4.649 Å, b = 8.887 Å, c = 4.660 Å, β = 95.86 °
Mn ×2 at 0.9832 0.1747 0.0091; neighbours 3 O at 1.89 Å, 3 F at 1.99–2.14 Å
Mn ×1 at 0.0152 0.5000 0.0298; neighbours 3 O at 1.79 Å, 3 F at 1.94–2.00 Å
Mn ×2 at 0.5083 0.3257 0.4789; neighbours 4 O at 1.87–2.16 Å, 2 F at 2.02–2.21 Å
Mn ×1 at 0.4884 0.0000 0.5052; neighbours 4 O at 1.92 Å, 2 F at 2.09–2.25 Å
O ×2 at 0.8281 0.6537 0.1761; neighbours 3 Mn at 1.79–2.16 Å
O ×2 at 0.2928 0.1661 0.3060; neighbours 3 Mn at 1.87–1.92 Å
O ×1 at 0.3183 0.5000 0.3022; neighbours 3 Mn at 1.80–1.93 Å
O ×2 at 0.6895 0.1681 0.6941; neighbours 3 Mn at 1.87–1.93 Å
F ×1 at 0.7863 0.0000 0.1980; neighbours 3 Mn at 2.05–2.09 Å
F ×1 at 0.7166 0.5000 0.6878; neighbours 3 Mn at 2.00–2.02 Å
F ×1 at 0.1631 0.0000 0.8303; neighbours 3 Mn at 1.99–2.25 Å
F ×2 at 0.2041 0.6495 0.8092; neighbours 3 Mn at 1.94–2.21 Å
Volume 191.6 Å³ per formula unit, formation energy -40.51 eV per formula unit

### Cs2Hg3H2I8O
Space group Cm (No. 8), 32 atoms in the conventional cell
Cell: a = 7.350 Å, b = 21.466 Å, c = 7.580 Å, β = 107.64 °
Cs ×4 at 0.5797 0.1239 0.7065; neighbours 1 O at 3.14 Å, 9 I at 3.89–4.93 Å
Hg ×4 at 0.9329 0.1954 0.3407; neighbours 4 I at 2.70–2.86 Å
Hg ×2 at 0.8207 0.0000 0.2660; neighbours 4 I at 2.70–2.93 Å
H ×2 at 0.7705 0.5000 0.5285; neighbours 1 O at 0.97 Å
H ×2 at 0.8738 0.5000 0.3811; neighbours 1 O at 0.97 Å
I ×2 at 0.9474 0.0000 0.6403; neighbours 1 Hg at 2.70 Å, 2 Cs at 3.93 Å
I ×4 at 0.5281 0.1899 0.1981; neighbours 2 Hg at 2.84–2.86 Å, 2 Cs at 4.01–4.11 Å
I ×4 at 0.0867 0.1948 0.7122; neighbours 1 Hg at 2.70 Å, 3 Cs at 3.89–4.01 Å
I ×4 at 0.0323 0.0980 0.1445; neighbours 2 Hg at 2.79–2.93 Å, 2 Cs at 3.96–4.93 Å
I ×2 at 0.9610 0.5000 0.0340; neighbours 1 Hg at 2.70 Å, 2 Cs at 3.91 Å
O ×2 at 0.3966 0.0000 0.5135; neighbours 2 H at 0.97 Å, 2 Cs at 3.14 Å
Volume 569.8 Å³ per formula unit, formation energy -14.15 eV per formula unit

### Sm6Ge3Se14
Space group P3 (No. 143), 23 atoms in the conventional cell
Cell: a = 10.446 Å, c = 5.963 Å
Sm ×3 at 0.3094 0.1052 0.7561; neighbours 8 Se at 2.93–3.23 Å
Sm ×3 at 0.0258 0.5620 0.2504; neighbours 8 Se at 2.92–3.21 Å
Ge ×1 at 0.0000 0.0000 0.1718; neighbours 4 Se at 2.30–2.36 Å
Ge ×1 at 0.3333 0.6667 0.6650; neighbours 4 Se at 2.31–2.36 Å
Ge ×1 at 0.6667 0.3333 0.5149; neighbours 6 Se at 2.75–2.83 Å
Se ×1 at 0.0000 0.0000 0.5583; neighbours 1 Ge at 2.30 Å, 3 Sm at 3.08 Å
Se ×1 at 0.3333 0.6667 0.0524; neighbours 1 Ge at 2.31 Å, 3 Sm at 3.07 Å
Se ×3 at 0.1506 0.2357 0.0107; neighbours 1 Ge at 2.36 Å, 3 Sm at 2.95–3.09 Å
Se ×3 at 0.1823 0.4306 0.5062; neighbours 1 Ge at 2.36 Å, 3 Sm at 2.94–3.12 Å
Se ×3 at 0.4094 0.1713 0.2759; neighbours 1 Ge at 2.75 Å, 4 Sm at 2.92–3.23 Å
Se ×3 at 0.9275 0.4995 0.7679; neighbours 1 Ge at 2.83 Å, 4 Sm at 2.93–3.21 Å
Volume 563.4 Å³ per formula unit, formation energy -35.27 eV per formula unit
Same arrangement of atoms: Tb6Ge3Se14

### Rb2Bi3F11
Space group P1 (No. 1), 16 atoms in the conventional cell
Cell: a = 4.183 Å, b = 4.209 Å, c = 17.956 Å, α = 92.41 °, β = 92.29 °, γ = 119.78 °
Rb ×1 at 0.2542 0.4943 0.7769; neighbours 7 F at 2.80–2.86 Å
Rb ×1 at 0.8642 0.7705 0.6091; neighbours 7 F at 2.80–2.87 Å
Bi ×1 at 0.9315 0.8676 0.9737; neighbours 7 F at 2.10–2.77 Å
Bi ×1 at 0.0997 0.4011 0.4133; neighbours 7 F at 2.10–2.79 Å
Bi ×1 at 0.7859 0.5545 0.1886; neighbours 7 F at 2.08–2.77 Å
F ×1 at 0.3724 0.5775 0.9344; neighbours 3 Bi at 2.10–2.77 Å, 1 Rb at 2.83 Å
F ×1 at 0.9514 0.8588 0.8555; neighbours 1 Bi at 2.13 Å, 3 Rb at 2.80 Å
F ×1 at 0.4884 0.0053 0.4104; neighbours 2 Bi at 2.24 Å
F ×1 at 0.5591 0.1321 0.6932; neighbours 6 Rb at 2.84–2.87 Å
F ×1 at 0.1714 0.4051 0.5304; neighbours 1 Bi at 2.11 Å, 3 Rb at 2.80–2.82 Å
F ×1 at 0.1835 0.1589 0.1762; neighbours 2 Bi at 2.22–2.27 Å
F ×1 at 0.8369 0.6835 0.4532; neighbours 3 Bi at 2.10–2.79 Å, 1 Rb at 2.80 Å
F ×1 at 0.8544 0.5632 0.3088; neighbours 2 Bi at 2.16–2.38 Å
F ×1 at 0.5322 0.8416 0.2271; neighbours 3 Bi at 2.08–2.77 Å
F ×1 at 0.5967 0.7000 0.0800; neighbours 2 Bi at 2.30–2.33 Å
F ×1 at 0.7221 0.2588 0.9828; neighbours 2 Bi at 2.22–2.28 Å
Volume 273.5 Å³ per formula unit, formation energy -40.06 eV per formula unit

### Na2ZnHPO5
Space group P2_1/c (No. 14), 40 atoms in the conventional cell
Cell: a = 8.521 Å, b = 9.862 Å, c = 5.765 Å, β = 105.09 °
Na ×4 at 0.6978 0.1438 0.3114; neighbours 6 O at 2.31–2.87 Å
Na ×4 at 0.6139 0.8302 0.3542; neighbours 4 O at 2.27–2.35 Å
Zn ×4 at 0.9898 0.8590 0.2231; neighbours 4 O at 1.93–1.97 Å
P ×4 at 0.7042 0.5085 0.3640; neighbours 4 O at 1.52–1.56 Å
H ×4 at 0.9581 0.6248 0.1328; neighbours 1 O at 0.98 Å
O ×4 at 0.9846 0.1922 0.4383; neighbours 1 H at 0.98 Å, 2 Zn at 1.93–1.97 Å, 1 Na at 2.41 Å
O ×4 at 0.8479 0.5012 0.2428; neighbours 1 P at 1.56 Å, 1 Zn at 1.94 Å, 1 Na at 2.87 Å
O ×4 at 0.7703 0.9339 0.1238; neighbours 1 P at 1.56 Å, 1 Zn at 1.95 Å, 2 Na at 2.35–2.49 Å
O ×4 at 0.6401 0.3663 0.3833; neighbours 1 P at 1.52 Å, 3 Na at 2.27–2.39 Å
O ×4 at 0.5784 0.6063 0.2184; neighbours 1 P at 1.52 Å, 3 Na at 2.29–2.34 Å
Volume 116.9 Å³ per formula unit, formation energy -22.11 eV per formula unit

### NdN3S3O12
Space group P1 (No. 1), 38 atoms in the conventional cell
Cell: a = 8.869 Å, b = 8.907 Å, c = 9.323 Å, α = 89.90 °, β = 61.71 °, γ = 60.23 °
Nd ×1 at 0.5606 0.2209 0.6586; neighbours 9 O at 2.26–3.22 Å
Nd ×1 at 0.4400 0.7790 0.3402; neighbours 9 O at 2.26–3.13 Å
S ×1 at 0.7342 0.2808 0.2508; neighbours 2 O at 1.46–1.47 Å, 2 N at 1.59 Å
S ×1 at 0.7316 0.9897 0.2528; neighbours 2 O at 1.45–1.47 Å, 2 N at 1.59 Å
S ×1 at 0.0251 0.9901 0.2530; neighbours 2 O at 1.45–1.47 Å, 2 N at 1.59 Å
S ×1 at 0.9756 0.0096 0.7457; neighbours 2 O at 1.45–1.47 Å, 2 N at 1.59 Å
S ×1 at 0.2691 0.0100 0.7460; neighbours 2 O at 1.45–1.47 Å, 2 N at 1.59 Å
S ×1 at 0.2664 0.7191 0.7483; neighbours 2 O at 1.46–1.47 Å, 2 N at 1.59 Å
N ×1 at 0.6783 0.1623 0.1863; neighbours 2 S at 1.59 Å
N ×1 at 0.9696 0.8709 0.1892; neighbours 2 S at 1.59 Å
N ×1 at 0.9725 0.1626 0.1863; neighbours 2 S at 1.59 Å
N ×1 at 0.0313 0.1289 0.8092; neighbours 2 S at 1.59 Å
N ×1 at 0.3220 0.8377 0.8128; neighbours 2 S at 1.59 Å
N ×1 at 0.0281 0.8374 0.8127; neighbours 2 S at 1.59 Å
O ×1 at 0.6097 0.3421 0.4393; neighbours 1 S at 1.47 Å, 1 Nd at 2.27 Å
O ×1 at 0.6066 0.0533 0.4414; neighbours 1 S at 1.47 Å, 1 Nd at 2.26 Å
O ×1 at 0.8986 0.0539 0.4416; neighbours 1 S at 1.47 Å, 1 Nd at 2.26 Å
O ×1 at 0.1021 0.9454 0.5572; neighbours 1 S at 1.47 Å, 1 Nd at 2.26 Å
O ×1 at 0.3947 0.9460 0.5574; neighbours 1 S at 1.47 Å, 1 Nd at 2.26 Å
O ×1 at 0.3910 0.6577 0.5598; neighbours 1 S at 1.47 Å, 1 Nd at 2.27 Å
O ×1 at 0.6863 0.4382 0.1889; neighbours 1 S at 1.46 Å, 1 Nd at 2.55 Å
O ×1 at 0.6823 0.8805 0.1922; neighbours 1 S at 1.45 Å, 1 Nd at 2.54 Å
O ×1 at 0.2437 0.8811 0.1926; neighbours 1 S at 1.45 Å, 1 Nd at 2.54 Å
O ×1 at 0.7571 0.1188 0.8060; neighbours 1 S at 1.45 Å, 1 Nd at 2.54 Å
O ×1 at 0.3182 0.1196 0.8065; neighbours 1 S at 1.45 Å, 1 Nd at 2.54 Å
O ×1 at 0.3141 0.5617 0.8103; neighbours 1 S at 1.46 Å, 1 Nd at 2.55 Å
O ×1 at 0.2402 0.1828 0.3373; neighbours 1 O at 1.21 Å, 1 Nd at 3.13 Å
O ×1 at 0.2485 0.5735 0.3220; neighbours 1 O at 1.21 Å, 1 Nd at 3.10 Å
O ×1 at 0.8547 0.5742 0.3235; neighbours 1 O at 1.21 Å, 1 Nd at 3.11 Å
O ×1 at 0.1548 0.4216 0.6676; neighbours 1 O at 1.21 Å, 1 Nd at 3.08 Å
O ×1 at 0.7533 0.4247 0.6732; neighbours 1 O at 1.21 Å, 1 Nd at 3.09 Å
O ×1 at 0.7515 0.8132 0.6831; neighbours 1 O at 1.21 Å, 1 Nd at 3.22 Å
O ×1 at 0.3105 0.1870 0.1916; neighbours 1 O at 1.21 Å
O ×1 at 0.3233 0.5051 0.1737; neighbours 1 O at 1.21 Å
O ×1 at 0.9964 0.5055 0.1753; neighbours 1 O at 1.21 Å
O ×1 at 0.0080 0.4936 0.8138; neighbours 1 O at 1.21 Å
O ×1 at 0.6798 0.4953 0.8207; neighbours 1 O at 1.21 Å
O ×1 at 0.6703 0.8263 0.8333; neighbours 1 O at 1.21 Å
Volume 268.0 Å³ per formula unit, formation energy -13.96 eV per formula unit